## Crystal structure (computed, ±5 kJ/mol per atom)

MgSc2Tl
Space group Fm-3m (No. 225), 16 atoms in the conventional cell
Cell: a = 7.081 Å
Mg ×4 at 0.5000 0.0000 0.5000; neighbours 8 Sc at 3.07 Å, 6 Tl at 3.54 Å
Sc ×8 at 0.7500 0.2500 0.2500; neighbours 4 Mg at 3.07 Å, 4 Tl at 3.07 Å, 6 Sc at 3.54 Å
Tl ×4 at 0.5000 0.5000 0.5000; neighbours 8 Sc at 3.07 Å, 6 Mg at 3.54 Å
Volume 88.7 Å³ per formula unit, formation energy -102 kJ/mol

## Crystal structures

Na6Zn7HfS12O48
Space group P1 (No. 1), 222 atoms in the conventional cell
Cell: a = 8.639 Å, b = 14.990 Å, c = 21.745 Å, α = 89.99 °, β = 89.80 °, γ = 89.95 °
Na: neighbours 6 to 9 O at 2.27–3.02 Å
Hf: neighbours 6 O at 2.01–2.10 Å
Zn: neighbours 6 O at 1.97–2.28 Å
S: neighbours 4 O at 1.44–1.52 Å
O: neighbours 1 S at 1.44–1.52 Å, 0 to 1 Zn at 1.97–2.28 Å, 0 to 3 Na at 2.27–3.02 Å, 0 to 1 Hf at 2.01–2.10 Å
Volume 938.6 Å³ per formula unit, formation energy -13460 kJ/mol

CeYPd4Ga2
Space group Pmc2_1 (No. 26), 16 atoms in the conventional cell
Cell: a = 7.036 Å, b = 5.643 Å, c = 7.348 Å
Ce ×2 at 0.5000 0.3962 0.4684
Y ×2 at 0.0000 0.1004 0.5312
Ga ×2 at 0.5000 0.1014 0.1154
Ga ×2 at 0.0000 0.3977 0.8818
Pd ×4 at 0.6996 0.8400 0.3190
Pd ×4 at 0.1970 0.6667 0.6827
Volume 145.9 Å³ per formula unit, formation energy -732 kJ/mol

Ba3ErB3O9
Space group P6_3cm (No. 185), 96 atoms in the conventional cell
Cell: a = 9.376 Å, c = 17.496 Å
Ba ×2 at 0.0000 0.0000 0.2206
Ba ×6 at 0.3452 0.0000 0.1305
Ba ×6 at 0.3207 0.0000 0.3699
Ba ×4 at 0.3333 0.6667 0.2742
Er ×2 at 0.0000 0.0000 0.5030
Er ×4 at 0.3333 0.6667 0.4975
B ×6 at 0.6672 0.0000 0.2495
B ×6 at 0.6738 0.0000 0.0761
B ×6 at 0.6595 0.0000 0.4202
O ×12 at 0.1852 0.3329 0.2500
O ×6 at 0.8059 0.0000 0.4304
O ×6 at 0.5195 0.0000 0.2492
O ×12 at 0.3394 0.4868 0.4149
O ×6 at 0.8196 0.0000 0.0858
O ×12 at 0.3260 0.4727 0.0712
Volume 222.0 Å³ per formula unit, formation energy -5062 kJ/mol

YCBr
Space group C2/m (No. 12), 12 atoms in the conventional cell
Cell: a = 6.934 Å, b = 3.756 Å, c = 9.897 Å, β = 99.69 °
Y ×4 at 0.5880 0.0000 0.3512
C ×4 at 0.9117 0.0000 0.4614
Br ×4 at 0.7024 0.5000 0.1610
Volume 63.5 Å³ per formula unit, formation energy -375 kJ/mol

Li3TiV3O8
Space group P6_3mc (No. 186), 30 atoms in the conventional cell
Cell: a = 5.773 Å, c = 9.469 Å
Li ×6 at 0.1749 0.3497 0.0586
Ti ×2 at 0.3333 0.6667 0.5046
V ×6 at 0.1701 0.3401 0.7853
O ×2 at 0.0000 0.0000 0.6753
O ×6 at 0.1660 0.3320 0.4093
O ×6 at 0.4832 0.5168 0.6543
O ×2 at 0.3333 0.6667 0.9050
Volume 136.6 Å³ per formula unit, formation energy -3828 kJ/mol

Be
Space group P6_3/mmc (No. 194), 2 atoms in the conventional cell
Cell: a = 2.264 Å, c = 3.550 Å
Be ×2 at 0.6667 0.3333 0.7500
Volume 7.9 Å³ per formula unit, formation energy 0 kJ/mol